Relaxed crystal structures (calculated, ±1.2 kcal/mol per atom)

P
Space group C2/m (No. 12), 16 atoms in the conventional cell
Cell: a = 9.092 Å, b = 8.229 Å, c = 5.389 Å, β = 90.17 °
P ×4 at 0.3549 0.5000 0.7432
P ×4 at 0.2165 0.5000 0.0757
P ×8 at 0.1456 0.6330 0.7435
Volume 25.2 Å³ per formula unit, formation energy 4 kcal/mol

---

CoSm3Ti4O14
Space group C2 (No. 5), 44 atoms in the conventional cell
Cell: a = 12.028 Å, b = 7.261 Å, c = 7.039 Å, β = 123.04 °
Sm ×4 at 0.2432 0.2499 0.0029
Sm ×2 at 0.0000 0.4973 0.5000
Ti ×2 at 0.0000 0.9903 0.5000
Ti ×4 at 0.7568 0.2561 0.5034
Ti ×2 at 0.0000 0.0070 0.0000
Co ×2 at 0.0000 0.5869 0.0000
O ×4 at 0.8793 0.7863 0.8278
O ×4 at 0.8761 0.2039 0.4107
O ×4 at 0.1807 0.4916 0.4397
O ×4 at 0.5827 0.4937 0.8304
O ×4 at 0.8764 0.7929 0.4216
O ×4 at 0.8686 0.1764 0.8151
O ×4 at 0.1068 0.5083 0.8919
Volume 257.7 Å³ per formula unit, formation energy -1655 kcal/mol

---

KCSO3F3
Space group P2_1 (No. 4), 54 atoms in the conventional cell
Cell: a = 10.083 Å, b = 5.884 Å, c = 14.616 Å, β = 108.77 °
K ×2 at 0.0601 0.7327 0.6558
K ×2 at 0.8048 0.2524 0.0280
K ×2 at 0.3528 0.2591 0.8280
C ×2 at 0.1338 0.7526 0.2887
C ×2 at 0.6293 0.6754 0.8114
C ×2 at 0.3641 0.1895 0.5391
S ×2 at 0.9887 0.7467 0.1739
S ×2 at 0.4362 0.2759 0.0927
S ×2 at 0.7739 0.6785 0.4054
O ×2 at 0.7744 0.9042 0.3664
O ×2 at 0.5887 0.0180 0.9099
O ×2 at 0.8977 0.6148 0.4831
O ×2 at 0.9060 0.9445 0.1806
O ×2 at 0.7254 0.5064 0.3312
O ×2 at 0.9471 0.2597 0.9006
O ×2 at 0.9202 0.5330 0.1795
O ×2 at 0.6515 0.6543 0.9911
O ×2 at 0.4177 0.7117 0.8762
F ×2 at 0.5163 0.7536 0.3964
F ×2 at 0.8160 0.4623 0.6916
F ×2 at 0.3302 0.3364 0.4659
F ×2 at 0.3815 0.9863 0.5056
F ×2 at 0.7652 0.7213 0.8353
F ×2 at 0.6127 0.4496 0.8031
F ×2 at 0.0869 0.6868 0.3602
F ×2 at 0.7646 0.1147 0.7142
F ×2 at 0.4374 0.2700 0.2725
Volume 136.9 Å³ per formula unit, formation energy -373 kcal/mol

---

HfBi2
Space group Pnnm (No. 58), 24 atoms in the conventional cell
Cell: a = 10.133 Å, b = 15.535 Å, c = 3.962 Å
Hf ×4 at 0.8384 0.9944 0.0000
Hf ×4 at 0.5258 0.7540 0.5000
Bi ×4 at 0.6238 0.9436 0.5000
Bi ×4 at 0.8482 0.6486 0.5000
Bi ×4 at 0.7393 0.8004 0.0000
Bi ×4 at 0.5153 0.6075 0.0000
Volume 78.0 Å³ per formula unit, formation energy -18 kcal/mol

---

Na30Ca4Nb20Si33S3O144
Space group P1 (No. 1), 234 atoms in the conventional cell
Cell: a = 8.908 Å, b = 15.513 Å, c = 22.195 Å, α = 89.87 °, β = 89.95 °, γ = 89.99 °
Na: neighbours 5 to 8 O at 2.23–3.05 Å
Ca: neighbours 6 O at 2.14–2.44 Å
Nb: neighbours 6 O at 1.83–2.33 Å
Si: neighbours 4 O at 1.56–1.71 Å
S: neighbours 4 O at 1.44–1.50 Å
O: neighbours 0 to 1 S at 1.44–1.50 Å, 0 to 1 Nb at 1.83–2.33 Å, 0 to 4 Na at 2.23–3.05 Å, 0 to 1 Si at 1.56–1.71 Å, 0 to 1 Ca at 2.14–2.44 Å
Volume 3066.8 Å³ per formula unit, formation energy -15150 kcal/mol

---

Sr3Nb4O13
Space group I4/mmm (No. 139), 40 atoms in the conventional cell
Cell: a = 3.920 Å, c = 34.034 Å
Sr ×4 at 0.5000 0.5000 0.8637
Sr ×2 at 0.5000 0.5000 0.0000
Nb ×4 at 0.5000 0.5000 0.5621
Nb ×4 at 0.5000 0.5000 0.6983
O ×2 at 0.5000 0.5000 0.5000
O ×4 at 0.5000 0.5000 0.6160
O ×8 at 0.5000 0.0000 0.5563
O ×4 at 0.5000 0.5000 0.7481
O ×8 at 0.5000 0.0000 0.6806
Volume 261.4 Å³ per formula unit, formation energy -1418 kcal/mol